Relaxed crystal structures (calculated, from a machine-learned potential, ±0.7 kcal/mol per atom)

CeSe2
Space group Pnma (No. 62), 12 atoms in the conventional cell
Cell: a = 13.578 Å, b = 4.272 Å, c = 5.557 Å
Ce ×4 at 0.1396 0.7500 0.5464; neighbours 7 Se at 2.83–2.96 Å
Se ×4 at 0.2146 0.7500 0.0460; neighbours 4 Ce at 2.91–2.96 Å
Se ×4 at 0.9697 0.7500 0.2528; neighbours 3 Ce at 2.83 Å
Volume 80.6 Å³ per formula unit, formation energy -120 kcal/mol

---

CeSe2
Space group C2/m (No. 12), 36 atoms in the conventional cell
Cell: a = 16.732 Å, b = 5.515 Å, c = 10.760 Å, β = 107.59 °
Ce ×4 at 0.6696 0.5000 0.1397; neighbours 9 Se at 3.04–3.45 Å
Ce ×4 at 0.5051 0.0000 0.2640; neighbours 9 Se at 2.89–3.14 Å
Ce ×4 at 0.3636 0.5000 0.3775; neighbours 7 Se at 2.84–3.14 Å
Se ×8 at 0.3370 0.7587 0.1241; neighbours 2 Se at 2.66–2.85 Å, 4 Ce at 2.99–3.15 Å
Se ×4 at 0.5421 0.5000 0.3391; neighbours 5 Ce at 2.89–3.45 Å
Se ×4 at 0.3885 0.0000 0.4418; neighbours 4 Ce at 2.84–3.13 Å
Se ×4 at 0.6816 0.0000 0.2634; neighbours 4 Ce at 2.92–3.04 Å
Se ×4 at 0.5000 0.2506 0.0000; neighbours 2 Se at 2.75 Å, 4 Ce at 3.10–3.14 Å
Volume 78.9 Å³ per formula unit, formation energy -126 kcal/mol

---

CeSe2
Space group R-3m (No. 166), 18 atoms in the conventional cell
Cell: a = 4.194 Å, c = 35.413 Å
Ce ×6 at 0.3333 0.6667 0.7505; neighbours 6 Se at 2.84 Å
Se ×6 at 0.3333 0.6667 0.8743; neighbours 3 Ce at 2.84 Å
Se ×6 at 0.6667 0.3333 0.7086; neighbours 3 Ce at 2.84 Å
Volume 89.9 Å³ per formula unit, formation energy -114 kcal/mol

---

CeSe2
Space group P1 (No. 1), 72 atoms in the conventional cell
Cell: a = 12.019 Å, b = 13.632 Å, c = 14.420 Å, α = 67.67 °, β = 69.20 °, γ = 83.97 °
Ce: neighbours 6 to 9 Se at 2.82–3.88 Å
Se: neighbours 1 to 6 Ce at 2.82–3.88 Å, 0 to 2 Se at 2.39–2.85 Å
Volume 85.1 Å³ per formula unit, formation energy -119 kcal/mol